# Crystal structure (computed, ±0.03 eV per atom)

SbSI2
Space group P1 (No. 1), 8 atoms in the conventional cell
Cell: a = 6.763 Å, b = 7.026 Å, c = 8.083 Å, α = 87.85 °, β = 81.24 °, γ = 61.39 °
Sb ×1 at 0.7551 0.2696 0.2923
Sb ×1 at 0.7375 0.1644 0.8230
S ×1 at 0.9717 0.1776 0.5899
S ×1 at 0.6029 0.4510 0.0226
I ×1 at 0.9461 0.7963 0.9860
I ×1 at 0.4569 0.6735 0.4292
I ×1 at 0.3779 0.1688 0.7165
I ×1 at 0.1520 0.2988 0.2101
Volume 166.5 Å³ per formula unit, formation energy -0.52 eV per formula unit

---

# Crystal structures (±1.2 kcal/mol per atom)

CaZrP2O8
Space group Pnma (No. 62), 48 atoms in the conventional cell
Cell: a = 6.210 Å, b = 6.707 Å, c = 14.475 Å
Ca ×4 at 0.0520 0.7500 0.1470; neighbours 7 O at 2.24–2.73 Å
Zr ×4 at 0.6768 0.7500 0.8911; neighbours 7 O at 2.04–2.24 Å
P ×4 at 0.6331 0.7500 0.6466; neighbours 4 O at 1.51–1.54 Å
P ×4 at 0.5435 0.7500 0.1165; neighbours 4 O at 1.52–1.55 Å
O ×8 at 0.8916 0.9311 0.3871; neighbours 1 P at 1.54 Å, 1 Zr at 2.18 Å, 1 Ca at 2.48 Å
O ×4 at 0.3429 0.7500 0.9057; neighbours 1 P at 1.51 Å, 1 Zr at 2.08 Å
O ×4 at 0.6735 0.7500 0.7503; neighbours 1 P at 1.52 Å, 1 Zr at 2.04 Å
O ×8 at 0.0159 0.0772 0.1188; neighbours 1 P at 1.54 Å, 1 Zr at 2.24 Å, 1 Ca at 2.24 Å
O ×4 at 0.7011 0.7500 0.0337; neighbours 1 P at 1.55 Å, 1 Zr at 2.07 Å, 1 Ca at 2.73 Å
O ×4 at 0.6831 0.7500 0.2028; neighbours 1 P at 1.52 Å, 2 Ca at 2.32–2.43 Å
Volume 150.7 Å³ per formula unit, formation energy -880 kcal/mol

Zn3BO5
Space group Pbam (No. 55), 36 atoms in the conventional cell
Cell: a = 9.112 Å, b = 12.401 Å, c = 3.093 Å
Zn ×4 at 0.5037 0.2207 0.5000; neighbours 6 O at 1.96–2.14 Å
Zn ×4 at 0.7384 0.3836 0.0000; neighbours 6 O at 1.97–2.16 Å
Zn ×2 at 0.5000 0.5000 0.5000; neighbours 6 O at 2.02–2.12 Å
Zn ×2 at 0.5000 0.0000 0.0000; neighbours 6 O at 2.07–2.10 Å
B ×4 at 0.7771 0.1404 0.0000; neighbours 3 O at 1.37 Å
O ×4 at 0.8862 0.4262 0.5000; neighbours 5 Zn at 2.07–2.12 Å
O ×4 at 0.8523 0.0446 0.0000; neighbours 1 B at 1.37 Å, 3 Zn at 2.12–2.16 Å
O ×4 at 0.6253 0.1420 0.0000; neighbours 1 B at 1.38 Å, 3 Zn at 2.10–2.14 Å
O ×4 at 0.8529 0.2372 0.0000; neighbours 1 B at 1.39 Å, 3 Zn at 2.09–2.13 Å
O ×4 at 0.6097 0.3584 0.5000; neighbours 4 Zn at 1.96–2.02 Å
Volume 87.4 Å³ per formula unit, formation energy -374 kcal/mol

SiAs2
Space group Pa-3 (No. 205), 12 atoms in the conventional cell
Cell: a = 6.007 Å
Si ×4 at 0.0000 0.0000 0.0000; neighbours 6 As at 2.51 Å
As ×8 at 0.3846 0.3846 0.3846; neighbours 1 As at 2.40 Å, 3 Si at 2.51 Å
Volume 54.2 Å³ per formula unit, formation energy 0 kcal/mol

ScNi4Sn
Space group F-43m (No. 216), 24 atoms in the conventional cell
Cell: a = 6.866 Å
Sc ×4 at 0.0000 0.0000 0.5000; neighbours 12 Ni at 2.85 Å, 4 Sn at 2.97 Å
Ni ×16 at 0.1249 0.1249 0.1249; neighbours 6 Ni at 2.43 Å, 3 Sn at 2.85 Å, 3 Sc at 2.85 Å
Sn ×4 at 0.7500 0.2500 0.2500; neighbours 12 Ni at 2.85 Å, 4 Sc at 2.97 Å
Volume 80.9 Å³ per formula unit, formation energy -62 kcal/mol

Cu2N5Cl8
Space group P1 (No. 1), 30 atoms in the conventional cell
Cell: a = 6.721 Å, b = 8.968 Å, c = 13.365 Å, α = 105.84 °, β = 96.69 °, γ = 97.78 °
Cu ×1 at 0.4939 0.4800 0.9973; neighbours 4 Cl at 2.14–2.45 Å
Cu ×1 at 0.9875 0.0332 0.0283; neighbours 4 Cl at 2.11–2.17 Å
Cu ×1 at 0.1724 0.7459 0.5345; neighbours 1 N at 1.90 Å, 3 Cl at 2.13–2.29 Å
Cu ×1 at 0.9656 0.3891 0.4875; neighbours 3 Cl at 2.09–2.23 Å
N ×1 at 0.5899 0.8872 0.2522; neighbours 1 Cl at 1.60 Å
N ×1 at 0.4768 0.3059 0.1838; neighbours 2 Cl at 1.68–1.73 Å
N ×1 at 0.2365 0.6050 0.1302; neighbours 1 N at 1.10 Å
N ×1 at 0.1215 0.6216 0.1823; neighbours 1 N at 1.10 Å
N ×1 at 0.2490 0.9188 0.6589; neighbours 1 Cl at 1.59 Å, 1 Cu at 1.90 Å
N ×1 at 0.4111 0.6962 0.8182; neighbours 2 Cl at 1.69 Å
N ×1 at 0.7148 0.3312 0.8077; neighbours 1 N at 1.10 Å
N ×1 at 0.8497 0.2978 0.7744; neighbours 1 N at 1.10 Å
N ×1 at 0.6963 0.7980 0.5244
N ×1 at 0.3304 0.2970 0.5511
Cl ×1 at 0.6499 0.4504 0.1625; neighbours 1 N at 1.73 Å, 1 Cu at 2.43 Å
Cl ×1 at 0.9838 0.1732 0.1831; neighbours 1 Cu at 2.11 Å
Cl ×1 at 0.3103 0.5309 0.8442; neighbours 1 N at 1.69 Å, 1 Cu at 2.45 Å
Cl ×1 at 0.0424 0.8768 0.8834; neighbours 1 Cu at 2.16 Å
Cl ×1 at 0.1170 0.0555 0.6797; neighbours 1 N at 1.59 Å
Cl ×1 at 0.5767 0.6560 0.7327; neighbours 1 N at 1.69 Å
Cl ×1 at 0.7763 0.2021 0.5125; neighbours 1 Cu at 2.09 Å
Cl ×1 at 0.0075 0.6029 0.6257; neighbours 2 Cu at 2.23–2.27 Å
Cl ×1 at 0.8099 0.8672 0.3024; neighbours 1 N at 1.60 Å
Cl ×1 at 0.5509 0.2837 0.3025; neighbours 1 N at 1.68 Å
Cl ×1 at 0.2720 0.9000 0.4471; neighbours 1 Cu at 2.13 Å
Cl ×1 at 0.1415 0.5171 0.4005; neighbours 2 Cu at 2.18–2.29 Å
Cl ×1 at 0.2639 0.2730 0.9472; neighbours 1 Cu at 2.14 Å
Cl ×1 at 0.7292 0.6770 0.0195; neighbours 1 Cu at 2.14 Å
Cl ×1 at 0.7146 0.0907 0.9655; neighbours 1 Cu at 2.11 Å
Cl ×1 at 0.2587 0.9366 0.0609; neighbours 1 Cu at 2.17 Å
Volume 378.9 Å³ per formula unit, formation energy 179 kcal/mol

HoMnO3
Space group Pnma (No. 62), 20 atoms in the conventional cell
Cell: a = 5.895 Å, b = 12.782 Å, c = 3.318 Å
Ho ×4 at 0.2235 0.2500 0.2523; neighbours 6 O at 2.20–2.24 Å
Mn ×4 at 0.0000 0.0000 0.0000; neighbours 4 O at 1.93–2.03 Å
O ×4 at 0.4722 0.2500 0.7457; neighbours 4 Ho at 2.20–2.23 Å
O ×8 at 0.2141 0.0760 0.3308; neighbours 2 Mn at 1.93–2.03 Å, 1 Ho at 2.24 Å
Volume 62.5 Å³ per formula unit, formation energy -311 kcal/mol